Relaxed crystal structures (computed, machine-learned potential, ±0.05 eV/atom)

### Nb8Fe2PdSb4
Space group I-42m (No. 121), 30 atoms in the conventional cell
Cell: a = 10.493 Å, c = 4.889 Å
Nb ×16 at 0.7054 0.0818 0.7414; neighbours 2 Fe at 2.60–2.64 Å, 4 Sb at 2.87–3.04 Å, 7 Nb at 2.92–3.28 Å, 1 Pd at 3.42 Å
Fe ×4 at 0.0000 0.5000 0.0000; neighbours 2 Fe at 2.44 Å, 8 Nb at 2.60–2.64 Å
Sb ×8 at 0.1500 0.1500 0.7779; neighbours 1 Pd at 2.61 Å, 8 Nb at 2.87–3.04 Å
Pd ×2 at 0.0000 0.0000 0.5000; neighbours 4 Sb at 2.61 Å, 8 Nb at 3.42 Å
Volume 269.1 Å³ per formula unit, formation energy -0.337 eV/atom

### FeNb4S8
Space group C2/m (No. 12), 26 atoms in the conventional cell
Cell: a = 24.666 Å, b = 3.323 Å, c = 5.751 Å, β = 103.14 °
Nb ×4 at 0.6279 0.0000 0.6366; neighbours 6 S at 2.46–2.49 Å
Nb ×4 at 0.6290 0.5000 0.1260; neighbours 6 S at 2.44–2.51 Å
Fe ×2 at 0.0000 0.0000 0.0000; neighbours 6 S at 2.41–2.46 Å
S ×4 at 0.8070 0.0000 0.1405; neighbours 3 Nb at 2.44–2.46 Å
S ×4 at 0.8081 0.5000 0.6384; neighbours 3 Nb at 2.46–2.48 Å
S ×4 at 0.5630 0.0000 0.2368; neighbours 2 Fe at 2.46 Å, 3 Nb at 2.49–2.51 Å
S ×4 at 0.5619 0.5000 0.7296; neighbours 1 Fe at 2.41 Å, 3 Nb at 2.47–2.49 Å
Volume 229.5 Å³ per formula unit, formation energy -1.153 eV/atom

### FeNb3S6
Space group P6_322 (No. 182), 20 atoms in the conventional cell
Cell: a = 5.751 Å, c = 12.198 Å
Nb ×2 at 0.0000 0.0000 0.0000; neighbours 6 S at 2.47 Å
Nb ×4 at 0.6667 0.3333 0.4991; neighbours 6 S at 2.46–2.50 Å
Fe ×2 at 0.6667 0.3333 0.7500; neighbours 6 S at 2.44 Å
S ×12 at 0.3295 0.9967 0.8716; neighbours 1 Fe at 2.44 Å, 3 Nb at 2.46–2.50 Å
Volume 174.7 Å³ per formula unit, formation energy -1.183 eV/atom
Same arrangement of atoms: RhNb3Se6, CrTa3S6, MnNb3S6, MnNb3Se6

### FeNb2S4
Space group Pnma (No. 62), 28 atoms in the conventional cell
Cell: a = 8.532 Å, b = 3.349 Å, c = 18.050 Å
Nb ×4 at 0.1201 0.2500 0.9740; neighbours 6 S at 2.47–2.65 Å, 2 Nb at 2.81 Å
Nb ×4 at 0.4783 0.2500 0.1037; neighbours 6 S at 2.32–2.79 Å, 2 Fe at 2.79 Å
Fe ×4 at 0.2674 0.2500 0.6454; neighbours 5 S at 2.32–2.61 Å, 2 Nb at 2.79 Å
S ×4 at 0.3230 0.2500 0.8640; neighbours 3 Nb at 2.45–2.63 Å
S ×4 at 0.3456 0.2500 0.2162; neighbours 2 Fe at 2.32 Å, 1 Nb at 2.32 Å
S ×4 at 0.0152 0.2500 0.1036; neighbours 3 Nb at 2.47–2.50 Å, 2 Fe at 2.61 Å
S ×4 at 0.1639 0.2500 0.5235; neighbours 1 Fe at 2.37 Å, 5 Nb at 2.52–2.79 Å
Volume 128.9 Å³ per formula unit, formation energy -0.857 eV/atom

### FeNb4Se8
Space group P6_3/mmc (No. 194), 26 atoms in the conventional cell
Cell: a = 6.906 Å, c = 12.661 Å
Nb ×2 at 0.0000 0.0000 0.7500; neighbours 6 Se at 2.61 Å
Nb ×6 at 0.0174 0.5087 0.7500; neighbours 6 Se at 2.57–2.61 Å
Fe ×2 at 0.0000 0.0000 0.0000; neighbours 6 Se at 2.54 Å
Se ×4 at 0.6667 0.3333 0.3871; neighbours 3 Nb at 2.57 Å
Se ×12 at 0.8304 0.6608 0.8795; neighbours 1 Fe at 2.54 Å, 3 Nb at 2.61 Å
Volume 261.5 Å³ per formula unit, formation energy -0.955 eV/atom
Same arrangement of atoms: CrTa4Se8, Nb4VSe8, NiNb4S8, FeTa4S8

### FeTaNb2Se10
Space group Pm (No. 6), 14 atoms in the conventional cell
Cell: a = 9.221 Å, b = 3.485 Å, c = 10.071 Å, β = 112.71 °
Ta ×1 at 0.4567 0.5000 0.0851; neighbours 6 Se at 2.41–2.74 Å, 2 Fe at 2.90 Å
Nb ×1 at 0.2781 0.0000 0.3711; neighbours 8 Se at 2.63–2.76 Å
Nb ×1 at 0.7209 0.5000 0.6368; neighbours 8 Se at 2.62–2.72 Å
Fe ×1 at 0.5456 0.0000 0.8992; neighbours 6 Se at 2.42–2.46 Å, 2 Ta at 2.90 Å
Se ×1 at 0.0466 0.5000 0.2490; neighbours 1 Se at 2.33 Å, 2 Nb at 2.66 Å
Se ×1 at 0.9533 0.0000 0.7567; neighbours 1 Se at 2.33 Å, 2 Nb at 2.66 Å
Se ×1 at 0.4905 0.5000 0.3681; neighbours 3 Nb at 2.63–2.72 Å, 1 Ta at 2.74 Å
Se ×1 at 0.5117 0.0000 0.6443; neighbours 1 Fe at 2.46 Å, 3 Nb at 2.62–2.76 Å
Se ×1 at 0.1590 0.5000 0.4996; neighbours 1 Se at 2.33 Å, 2 Nb at 2.65 Å
Se ×1 at 0.8365 0.0000 0.5057; neighbours 1 Se at 2.33 Å, 2 Nb at 2.65 Å
Se ×1 at 0.2448 0.0000 0.0903; neighbours 2 Ta at 2.63 Å, 1 Nb at 2.72 Å
Se ×1 at 0.7379 0.5000 0.9099; neighbours 2 Fe at 2.46 Å, 1 Nb at 2.69 Å
Se ×1 at 0.6733 0.0000 0.1587; neighbours 1 Fe at 2.42 Å, 2 Ta at 2.54 Å
Se ×1 at 0.3452 0.5000 0.8256; neighbours 1 Ta at 2.41 Å, 2 Fe at 2.44 Å
Volume 298.6 Å³ per formula unit, formation energy -0.721 eV/atom